Crystal structures (calculated, machine-learned potential, ±0.05 eV/atom)

### Yb3Si5
Space group P-62m (No. 189), 8 atoms in the conventional cell
Cell: a = 6.510 Å, c = 4.137 Å
Yb ×3 at 0.0000 0.6427 0.5000
Si ×2 at 0.6667 0.3333 0.0000
Si ×3 at 0.0000 0.2693 0.0000
Volume 151.9 Å³ per formula unit, formation energy -0.493 eV/atom
Same arrangement of atoms: Yb3Ge5

### Mg2SiO4
Space group P-3m1 (No. 164), 14 atoms in the conventional cell
Cell: a = 6.044 Å, c = 4.691 Å
Mg ×3 at 0.5000 0.5000 0.5000
Mg ×1 at 0.0000 0.0000 0.5000
Si ×2 at 0.6667 0.3333 0.9006
O ×2 at 0.3333 0.6667 0.7598
O ×6 at 0.1906 0.3812 0.2582
Volume 74.2 Å³ per formula unit, formation energy -2.998 eV/atom